## Median bond lengths in relaxed crystals (calculated, from a machine-learned potential)

| bond | neighbours | average length, median (Å) | average length, middle 80% (Å) | crystals | example |
| --- | --- | --- | --- | --- | --- |
| Ag(II)–Cl | 6 | 2.50 | 2.50–2.52 | 4 | KAgCl3 |

bond	neighbours	average length, median (Å)	average length, middle 80% (Å)	crystals	example
Ag(I)–Cl	6	2.68	2.65–2.75	29	Rb2AgLuCl6

## Mixtures of solids and their lowest-energy products at 0 K

AgCl + Rh: no products of lower energy found
HgSe + IrSe2: no products of lower energy found
WSe2 + Sb2Se3: no products of lower energy found
2 NiO + GeO2 → Ni2GeO4   -59 ± 11 kJ/mol
2 HgO + Ti → 2 Hg + TiO2   -769 ± 10 kJ/mol
IrBr3 + 3 Tl → Ir + 3 TlBr   -353 ± 13 kJ/mol
Ga2Se3 + BaSe → BaGa2Se4   -65 ± 20 kJ/mol
PCl5 + SbCl5: no products of lower energy found
Nd2Se3 + P2Se5 → 2 Se + 2 NdSe2 + 2 PSe   -55 ± 40 kJ/mol
ZnCl2 + SnCl4: no products of lower energy found

## A2AgXCl6, space group Fm-3m: formation energy in kJ/mol (±3 kJ/mol per atom)

A \ X  La     Eu     Lu
K      -1964  -1882  -1992
Rb     -2019  -1935
Cs     -2091         -2106

## Mixtures of solids and their lowest-energy products at 0 K

2 AgCl + Be = 2 Ag + BeCl2   -59 ± 2 kcal/mol
GeI2 + TlI = TlGeI3   -2 ± 0.8 kcal/mol
19 ZrSe2 + 38 Be = 21 BeSe + Be17Zr2 + 17 ZrSe   -379 ± 40 kcal/mol

## Median bond lengths in relaxed crystals

bond   neighbours  average length, median (Å)  average length, middle 80% (Å)  crystals  example
Ag–Cl  4           2.61                        2.57–3.02                       8         Ag2Au3N6Cl17
Ag–Cl  5           2.72                        2.59–2.75                       7         AgAl2Cl5O
Ag–Cl  6           2.67                        2.57–2.73                       85        K2AgTmCl6

## A2AgXCl6, space group Fm-3m: formation energy in eV per formula unit (±0.03 eV per atom)

| A \ X | Ce | Pr | Nd | Sm | Tb |
| --- | --- | --- | --- | --- | --- |
| K | -20.40 | -20.31 |  | -20.42 | -20.56 |
| Rb | -20.96 | -20.87 | -20.93 | -20.97 | -21.10 |
| Cs | -21.69 |  | -21.64 |  |  |

## Mixtures of solids and their lowest-energy products at 0 K

AgCl + TaCl5: no products of lower energy found
HgCl2 + YbCl3: no products of lower energy found
P3N5 + 5 Al → 3 P + 5 AlN   -317 ± 30 kcal/mol
5 HgO + 2 Nb → 5 Hg + Nb2O5   -351 ± 5 kcal/mol
Cs2Te + 2 CeTe2 → Ce2Te3 + 2 CsTe   -5 ± 6 kcal/mol
Sc2O3 + Cd: no products of lower energy found
Cr2S3 + MnS → MnCr2S4   -6 ± 4 kcal/mol
MnO + ZrO2: no products of lower energy found

AgCl + TlCl: no products of lower energy found
Ho2S3 + 3 Ba ⟶ 2 Ho + 3 BaS   -265 ± 30 kJ/mol
Mg3N2 + 2 Y ⟶ 3 Mg + 2 YN   -306 ± 60 kJ/mol
3 RuS2 + 4 Er ⟶ 3 Ru + 2 Er2S3   -1704 ± 40 kJ/mol
MnSe + PdSe2: no products of lower energy found
In2Se3 + NiSe: no products of lower energy found
BiCl3 + TaCl5: no products of lower energy found
PtTe + Sr ⟶ Pt + SrTe   -331 ± 11 kJ/mol
SrI2 + Sm: no products of lower energy found
ScN + LuN: no products of lower energy found

## Crystal structures of AgClO4 (±4 kJ/mol)

a) I-42m, 81.4 Å³ per formula unit, relative energy 0.0 kJ/mol; a = 4.943 Å, c = 6.662 Å
   Ag (0.000, 0.000, 0.000): 8 O at 2.48–2.74 Å
   Cl (0.000, 0.000, 0.500): 4 O at 1.44 Å
   O (0.333, 0.333, 0.127): 1 Cl at 1.44 Å, 2 Ag at 2.48–2.74 Å

b) P2_1/m, 76.9 Å³ per formula unit, relative energy 12.4 kJ/mol; a = 4.710 Å, b = 5.260 Å, c = 6.388 Å, β = 103.6 °
   Ag (0.079, 0.250, 0.257): 5 O at 2.42–2.72 Å
   Cl (0.584, 0.750, 0.232): 4 O at 1.43–1.45 Å
   O (0.657, 0.750, 0.026): 1 Cl at 1.43 Å, 1 Ag at 2.42 Å
   O (0.271, 0.750, 0.201): 1 Cl at 1.44 Å
   O (0.705, 0.973, 0.354): 1 Cl at 1.45 Å, 2 Ag at 2.48–2.72 Å

c) P2_1/m, 83.0 Å³ per formula unit, relative energy 5.5 kJ/mol; a = 4.795 Å, b = 7.177 Å, c = 4.829 Å, β = 93.2 °
   Ag (0.151, 0.250, 0.709): 8 O at 2.46–2.76 Å
   Cl (0.356, 0.750, 0.797): 4 O at 1.44 Å
   O (0.310, 0.750, 0.091): 1 Cl at 1.45 Å, 2 Ag at 2.46–2.71 Å
   O (0.654, 0.750, 0.767): 1 Cl at 1.45 Å, 2 Ag at 2.53–2.65 Å
   O (0.231, 0.912, 0.666): 1 Cl at 1.44 Å, 2 Ag at 2.47–2.76 Å

d) Pnma, 75.2 Å³ per formula unit, relative energy 3.7 kJ/mol; a = 7.960 Å, b = 5.413 Å, c = 6.983 Å
   Ag (0.677, 0.250, 0.179): 6 O at 2.52–2.65 Å
   Cl (0.566, 0.250, 0.683): 4 O at 1.43–1.45 Å
   O (0.926, 0.532, 0.304): 1 Cl at 1.45 Å, 2 Ag at 2.52–2.65 Å
   O (0.709, 0.250, 0.556): 1 Cl at 1.44 Å, 1 Ag at 2.64 Å
   O (0.913, 0.250, 0.923): 1 Cl at 1.43 Å, 1 Ag at 2.59 Å

e) F-43m, 90.6 Å³ per formula unit, relative energy 78.1 kJ/mol; a = 7.130 Å
   Ag (0.750, 0.750, 0.750): no near neighbours
   Cl (0.750, 0.250, 0.750): 4 O at 1.44 Å
   O (0.133, 0.633, 0.633): 1 Cl at 1.44 Å